Mixtures of solids and their lowest-energy products at 0 K (calculated)

LiBr + SbBr3: no products of lower energy found

RhBr3 + HoBr3: no products of lower energy found